Median bond lengths in relaxed crystals (calculated)

bond: Pt(II)–Se
neighbours: 4
average length, median (Å): 2.47
average length, middle 80% (Å): 2.46–2.48
crystals: 4
example: Na2PtSe2